# Crystal structure (computed, ±0.7 kcal/mol per atom)

BeBiO3
Space group P1 (No. 1), 5 atoms in the conventional cell
Cell: a = 3.330 Å, b = 4.597 Å, c = 4.645 Å, α = 72.10 °, β = 89.93 °, γ = 89.95 °
Be ×1 at 0.5033 0.5432 0.5588
Bi ×1 at 0.9994 0.1911 0.1670
O ×1 at 0.4995 0.4551 0.9208
O ×1 at 0.4996 0.8964 0.3648
O ×1 at 0.9981 0.4142 0.4887
Volume 67.7 Å³ per formula unit, formation energy -176 kcal/mol